## Relaxed crystal structures (computed, ±1.2 kcal/mol per atom)

### MnN
Space group Pmm2 (No. 25), 4 atoms in the conventional cell
Cell: a = 2.779 Å, b = 3.050 Å, c = 5.014 Å
Mn ×1 at 0.0000 0.5000 0.9439; neighbours 5 N at 1.98–2.21 Å, 4 Mn at 2.64–2.78 Å
Mn ×1 at 0.0000 0.0000 0.3732; neighbours 4 N at 1.76–1.94 Å, 4 Mn at 2.64–2.78 Å
N ×1 at 0.0000 0.5000 0.5493; neighbours 3 Mn at 1.76–1.98 Å
N ×1 at 0.5000 0.0000 0.1042; neighbours 6 Mn at 1.94–2.21 Å
Volume 21.2 Å³ per formula unit, formation energy 0 kcal/mol

### PrCd3
Space group Fm-3m (No. 225), 16 atoms in the conventional cell
Cell: a = 7.199 Å
Pr ×4 at 0.5000 0.0000 0.5000; neighbours 14 Cd at 3.12–3.60 Å
Cd ×8 at 0.2500 0.2500 0.2500; neighbours 4 Pr at 3.12 Å, 10 Cd at 3.12–3.60 Å
Cd ×4 at 0.5000 0.5000 0.5000; neighbours 8 Cd at 3.12 Å, 6 Pr at 3.60 Å
Volume 93.3 Å³ per formula unit, formation energy -32 kcal/mol